# Crystal structures (computed, ±0.05 eV/atom)

Mg3Fe4Mo6O24
Space group P1 (No. 1), 37 atoms in the conventional cell
Cell: a = 7.319 Å, b = 7.890 Å, c = 9.067 Å, α = 103.76 °, β = 104.18 °, γ = 101.22 °
Mg ×1 at 0.9664 0.4835 0.4633; neighbours 5 O at 2.00–2.23 Å
Mg ×1 at 0.2493 0.3000 0.7194; neighbours 6 O at 1.98–2.33 Å
Mg ×1 at 0.7461 0.7023 0.2730; neighbours 6 O at 1.99–2.15 Å
Fe ×1 at 0.3954 0.9450 0.6197; neighbours 6 O at 1.98–2.35 Å
Fe ×1 at 0.5998 0.0494 0.3831; neighbours 6 O at 1.97–2.33 Å
Fe ×1 at 0.0675 0.2031 0.9968; neighbours 6 O at 1.96–2.29 Å
Fe ×1 at 0.9364 0.7975 0.0020; neighbours 6 O at 1.96–2.25 Å
Mo ×1 at 0.7614 0.3170 0.7253; neighbours 6 O at 1.72–2.30 Å
Mo ×1 at 0.2358 0.6820 0.2735; neighbours 6 O at 1.73–2.30 Å
Mo ×1 at 0.9082 0.9342 0.6363; neighbours 6 O at 1.82–2.32 Å
Mo ×1 at 0.4123 0.7651 0.9446; neighbours 5 O at 1.74–2.54 Å
Mo ×1 at 0.0891 0.0649 0.3626; neighbours 6 O at 1.83–2.29 Å
Mo ×1 at 0.6006 0.2405 0.0650; neighbours 5 O at 1.77–2.57 Å
O ×1 at 0.8650 0.7017 0.5149; neighbours 1 Mo at 1.82 Å, 2 Mg at 2.00–2.15 Å
O ×1 at 0.1228 0.2990 0.4801; neighbours 1 Mo at 1.83 Å, 2 Mg at 2.03–2.14 Å
O ×1 at 0.2974 0.5666 0.7873; neighbours 1 Mo at 1.74 Å, 1 Mg at 1.98 Å
O ×1 at 0.7387 0.4347 0.2321; neighbours 1 Mo at 1.79 Å, 2 Mg at 2.04–2.23 Å
O ×1 at 0.7631 0.3247 0.5289; neighbours 1 Mo at 1.80 Å, 1 Mg at 2.05 Å, 1 Fe at 2.18 Å
O ×1 at 0.2207 0.6677 0.4648; neighbours 1 Mo at 1.79 Å, 1 Mg at 2.12 Å, 1 Fe at 2.23 Å
O ×1 at 0.6725 0.0071 0.6187; neighbours 2 Mo at 1.91–2.30 Å, 2 Fe at 1.99–2.19 Å
O ×1 at 0.3259 0.9917 0.3847; neighbours 2 Mo at 1.91–2.30 Å, 2 Fe at 1.97–2.20 Å
O ×1 at 0.6419 0.7348 0.0407; neighbours 1 Mo at 1.78 Å, 1 Mg at 2.15 Å, 1 Fe at 2.25 Å
O ×1 at 0.3754 0.2783 0.9747; neighbours 1 Mo at 1.77 Å, 1 Fe at 2.29 Å, 1 Mg at 2.33 Å
O ×1 at 0.4927 0.7349 0.3010; neighbours 1 Mo at 1.79 Å, 1 Mg at 1.99 Å, 1 Fe at 2.33 Å
O ×1 at 0.5062 0.2625 0.7031; neighbours 1 Mo at 1.78 Å, 1 Mg at 1.99 Å, 1 Fe at 2.35 Å
O ×1 at 0.1537 0.0251 0.6083; neighbours 2 Mo at 1.90–2.27 Å, 1 Fe at 1.98 Å, 1 Mg at 2.06 Å
O ×1 at 0.0427 0.0814 0.1590; neighbours 1 Mo at 1.83 Å, 2 Fe at 1.96–2.22 Å
O ×1 at 0.9621 0.9210 0.8413; neighbours 1 Mo at 1.84 Å, 2 Fe at 1.96–2.20 Å
O ×1 at 0.5687 0.0692 0.1585; neighbours 2 Mo at 1.77–2.54 Å, 1 Fe at 2.04 Å
O ×1 at 0.4376 0.9348 0.8471; neighbours 2 Mo at 1.78–2.57 Å, 1 Fe at 2.03 Å
O ×1 at 0.1489 0.4590 0.1556; neighbours 1 Mo at 1.73 Å, 1 Fe at 2.06 Å
O ×1 at 0.8473 0.5406 0.8407; neighbours 1 Mo at 1.72 Å, 1 Fe at 2.07 Å
O ×1 at 0.9996 0.2399 0.7772; neighbours 2 Mo at 1.94–2.32 Å, 1 Mg at 2.02 Å, 1 Fe at 2.03 Å
O ×1 at 0.0012 0.7633 0.2229; neighbours 2 Mo at 1.94–2.29 Å, 1 Mg at 2.02 Å, 1 Fe at 2.04 Å
O ×1 at 0.2407 0.7747 0.0558; neighbours 2 Mo at 1.80–2.27 Å, 1 Fe at 2.21 Å
O ×1 at 0.7631 0.2274 0.9469; neighbours 2 Mo at 1.79–2.28 Å, 1 Fe at 2.22 Å
O ×1 at 0.8438 0.9755 0.3909; neighbours 2 Mo at 1.90–2.27 Å, 1 Fe at 1.97 Å, 1 Mg at 2.06 Å
Volume 475.0 Å³ per formula unit, formation energy -2.050 eV/atom

ZrTe
Space group P6_3/mmc (No. 194), 4 atoms in the conventional cell
Cell: a = 3.719 Å, c = 7.826 Å
Zr ×2 at 0.0000 0.0000 0.0000; neighbours 6 Te at 2.90 Å, 8 Zr at 3.72–3.91 Å
Te ×2 at 0.3333 0.6667 0.2500; neighbours 6 Zr at 2.90 Å
Volume 46.9 Å³ per formula unit, formation energy -1.026 eV/atom

Fe3OF5
Space group P2/m (No. 10), 18 atoms in the conventional cell
Cell: a = 4.714 Å, b = 3.126 Å, c = 14.091 Å, β = 91.19 °
Fe ×1 at 0.5000 0.0000 0.5000; neighbours 6 F at 2.01–2.08 Å
Fe ×2 at 0.4891 0.0000 0.8283; neighbours 1 O at 1.94 Å, 5 F at 2.01–2.10 Å
Fe ×2 at 0.0337 0.5000 0.6771; neighbours 2 O at 1.88 Å, 4 F at 1.97–2.17 Å
Fe ×1 at 0.0000 0.5000 0.0000; neighbours 6 F at 1.99–2.08 Å
O ×2 at 0.8039 0.0000 0.2709; neighbours 3 Fe at 1.88–1.94 Å
F ×2 at 0.7058 0.5000 0.7615; neighbours 3 Fe at 1.97–2.10 Å
F ×2 at 0.6944 0.5000 0.0958; neighbours 3 Fe at 1.99–2.09 Å
F ×2 at 0.7158 0.5000 0.4358; neighbours 3 Fe at 2.00–2.08 Å
F ×2 at 0.8041 0.0000 0.6019; neighbours 3 Fe at 2.01–2.17 Å
F ×2 at 0.8011 0.0000 0.9280; neighbours 3 Fe at 2.01–2.08 Å
Volume 103.8 Å³ per formula unit, formation energy -2.328 eV/atom

KBaHg2
Space group Fm-3m (No. 225), 16 atoms in the conventional cell
Cell: a = 8.137 Å
K ×4 at 0.0000 0.0000 0.0000; neighbours 8 Hg at 3.52 Å, 6 Ba at 4.07 Å
Ba ×4 at 0.0000 0.0000 0.5000; neighbours 8 Hg at 3.52 Å, 6 K at 4.07 Å
Hg ×8 at 0.2500 0.2500 0.2500; neighbours 4 Ba at 3.52 Å, 4 K at 3.52 Å
Volume 134.7 Å³ per formula unit, formation energy -0.358 eV/atom